Relaxed crystal structures (computed, from a machine-learned potential, ±0.05 eV/atom)

### Tb2FeSi4
Space group Amm2 (No. 38), 14 atoms in the conventional cell
Cell: a = 3.997 Å, b = 4.045 Å, c = 15.864 Å
Tb ×2 at 0.5000 0.5000 0.1077; neighbours 2 Fe at 3.02 Å, 11 Si at 3.03–3.17 Å, 6 Tb at 3.98–4.05 Å
Tb ×2 at 0.0000 0.0000 0.3904; neighbours 2 Fe at 3.00 Å, 11 Si at 3.06–3.14 Å, 6 Tb at 3.98–4.05 Å
Fe ×2 at 0.5000 0.0000 0.2492; neighbours 4 Si at 2.19–2.22 Å, 4 Tb at 3.00–3.02 Å
Si ×2 at 0.5000 0.5000 0.3072; neighbours 2 Fe at 2.22 Å, 1 Si at 2.44 Å, 5 Tb at 3.14–3.17 Å
Si ×2 at 0.0000 0.0000 0.1928; neighbours 2 Fe at 2.19 Å, 1 Si at 2.40 Å, 5 Tb at 3.13 Å
Si ×2 at 0.5000 0.5000 0.4613; neighbours 3 Si at 2.37–2.44 Å, 6 Tb at 3.06–3.08 Å
Si ×2 at 0.0000 0.0000 0.0416; neighbours 3 Si at 2.37–2.40 Å, 6 Tb at 3.03–3.14 Å
Volume 128.2 Å³ per formula unit, formation energy -0.514 eV/atom

### CdCrO4
Space group C2/m (No. 12), 48 atoms in the conventional cell
Cell: a = 10.417 Å, b = 9.702 Å, c = 7.068 Å, β = 101.70 °
Cr ×4 at 0.2256 0.5000 0.0834; neighbours 4 O at 1.62–1.75 Å
Cr ×4 at 0.0000 0.7441 0.5000; neighbours 4 O at 1.62–1.68 Å
Cd ×4 at 0.7084 0.5000 0.3699; neighbours 6 O at 2.22–2.29 Å
Cd ×4 at 0.0000 0.8166 0.0000; neighbours 6 O at 2.25–2.31 Å
O ×8 at 0.8593 0.3612 0.9788; neighbours 1 Cr at 1.62 Å, 1 Cd at 2.25 Å
O ×8 at 0.9556 0.1588 0.6734; neighbours 1 Cr at 1.68 Å, 2 Cd at 2.27 Å
O ×4 at 0.3551 0.5000 0.9602; neighbours 1 Cr at 1.75 Å, 3 Cd at 2.29–2.31 Å
O ×4 at 0.7149 0.5000 0.6861; neighbours 1 Cr at 1.62 Å, 1 Cd at 2.22 Å
O ×8 at 0.1237 0.3498 0.6006; neighbours 1 Cr at 1.62 Å, 1 Cd at 2.25 Å
Volume 87.4 Å³ per formula unit, formation energy -1.595 eV/atom

### LiMnP5O15
Space group P-1 (No. 2), 88 atoms in the conventional cell
Cell: a = 8.480 Å, b = 10.146 Å, c = 13.391 Å, α = 89.36 °, β = 88.42 °, γ = 79.35 °
Li ×2 at 0.8907 0.7759 0.6037; neighbours 3 O at 1.84–1.90 Å
Li ×2 at 0.8572 0.3443 0.8994; neighbours 6 O at 1.90–2.47 Å
Mn ×1 at 0.5000 0.0000 0.5000; neighbours 6 O at 1.88–2.09 Å
Mn ×1 at 0.5000 0.0000 0.0000; neighbours 6 O at 1.87–1.91 Å
Mn ×1 at 0.5000 0.5000 0.0000; neighbours 6 O at 1.88–2.08 Å
Mn ×1 at 0.5000 0.5000 0.5000; neighbours 6 O at 1.87–1.92 Å
P ×2 at 0.4807 0.2479 0.6380; neighbours 4 O at 1.49–1.57 Å
P ×2 at 0.9840 0.5514 0.7538; neighbours 4 O at 1.47–1.63 Å
P ×2 at 0.4942 0.2625 0.3603; neighbours 4 O at 1.48–1.58 Å
P ×2 at 0.8059 0.0906 0.3996; neighbours 4 O at 1.45–1.61 Å
P ×2 at 0.9908 0.9532 0.2301; neighbours 4 O at 1.49–1.57 Å
P ×2 at 0.1872 0.4204 0.9116; neighbours 4 O at 1.45–1.63 Å
P ×2 at 0.1935 0.9021 0.9370; neighbours 4 O at 1.45–1.61 Å
P ×2 at 0.5145 0.2490 0.1407; neighbours 4 O at 1.48–1.57 Å
P ×2 at 0.5034 0.7548 0.1425; neighbours 4 O at 1.48–1.58 Å
P ×2 at 0.8167 0.5874 0.4228; neighbours 4 O at 1.45–1.63 Å
O ×2 at 0.8527 0.0200 0.7320; neighbours 1 P at 1.51 Å
O ×2 at 0.4376 0.1640 0.0712; neighbours 1 P at 1.51 Å, 1 Mn at 1.91 Å
O ×2 at 0.7136 0.9885 0.0360; neighbours 1 P at 1.53 Å, 1 Mn at 1.87 Å
O ×2 at 0.0416 0.3048 0.2722; neighbours 1 P at 1.47 Å, 1 Li at 1.90 Å
O ×2 at 0.3179 0.7815 0.6398; neighbours 2 P at 1.57–1.61 Å
O ×2 at 0.5446 0.5888 0.6194; neighbours 1 P at 1.51 Å, 1 Mn at 1.92 Å
O ×2 at 0.4694 0.9041 0.1203; neighbours 1 P at 1.52 Å, 1 Mn at 1.91 Å
O ×2 at 0.8575 0.4874 0.7987; neighbours 1 P at 1.47 Å, 1 Li at 1.97 Å
O ×2 at 0.0496 0.4691 0.6528; neighbours 2 P at 1.53–1.63 Å
O ×2 at 0.6980 0.1866 0.1470; neighbours 2 P at 1.57–1.61 Å
O ×2 at 0.9461 0.6331 0.0439; neighbours 1 P at 1.45 Å, 1 Li at 1.90 Å
O ×2 at 0.7033 0.6972 0.3534; neighbours 2 P at 1.56–1.63 Å
O ×2 at 0.7155 0.5088 0.0211; neighbours 1 P at 1.51 Å, 1 Mn at 1.88 Å, 1 Li at 2.47 Å
O ×2 at 0.5138 0.1013 0.6188; neighbours 1 P at 1.49 Å, 1 Mn at 1.92 Å
O ×2 at 0.4147 0.6714 0.0838; neighbours 1 P at 1.48 Å, 1 Mn at 2.08 Å, 1 Li at 2.34 Å
O ×2 at 0.0494 0.9715 0.8711; neighbours 2 P at 1.56–1.58 Å
O ×2 at 0.9504 0.1291 0.4355; neighbours 1 P at 1.45 Å, 1 Li at 1.86 Å
O ×2 at 0.5455 0.2666 0.7444; neighbours 2 P at 1.57–1.58 Å
O ×2 at 0.4088 0.1769 0.4238; neighbours 1 P at 1.48 Å, 1 Mn at 2.09 Å
O ×2 at 0.5083 0.6058 0.8808; neighbours 1 P at 1.48 Å, 1 Mn at 1.92 Å
O ×2 at 0.1215 0.3477 0.4945; neighbours 1 P at 1.45 Å, 1 Li at 1.84 Å
O ×2 at 0.1465 0.5165 0.8187; neighbours 2 P at 1.58–1.63 Å
O ×2 at 0.2893 0.5160 0.5511; neighbours 1 P at 1.53 Å, 1 Mn at 1.87 Å
O ×2 at 0.4399 0.6674 0.4345; neighbours 1 P at 1.51 Å, 1 Mn at 1.89 Å
O ×2 at 0.1374 0.8223 0.0156; neighbours 1 P at 1.45 Å, 1 Li at 2.02 Å
O ×2 at 0.8389 0.0062 0.2974; neighbours 2 P at 1.57–1.61 Å
O ×2 at 0.9786 0.1963 0.7780; neighbours 1 P at 1.49 Å, 1 Li at 2.31 Å
O ×2 at 0.7144 0.0109 0.4667; neighbours 1 P at 1.50 Å, 1 Mn at 1.88 Å
O ×2 at 0.4490 0.2333 0.2497; neighbours 2 P at 1.57–1.58 Å
O ×2 at 0.3114 0.2955 0.8616; neighbours 2 P at 1.56–1.63 Å
Volume 283.0 Å³ per formula unit, formation energy -2.278 eV/atom